Relaxed crystal structure (computed, from a machine-learned potential, ±0.7 kcal/mol per atom)

### Na4Y2Zr2Si3S3O24
Space group P1 (No. 1), 114 atoms in the conventional cell
Cell: a = 8.991 Å, b = 9.026 Å, c = 23.606 Å, α = 89.95 °, β = 89.76 °, γ = 60.18 °
Na: neighbours 5 to 8 O at 2.27–3.04 Å
Y: neighbours 6 O at 2.08–2.43 Å
Zr: neighbours 6 O at 1.91–2.37 Å
Si: neighbours 4 O at 1.58–1.69 Å
S: neighbours 4 O at 1.44–1.49 Å
O: neighbours 0 to 1 Si at 1.58–1.69 Å, 0 to 1 Y at 2.08–2.43 Å, 0 to 3 Na at 2.27–3.04 Å, 0 to 1 S at 1.44–1.49 Å, 0 to 1 Zr at 1.91–2.37 Å
Volume 554.0 Å³ per formula unit, formation energy −2411 kcal/mol